Crystal structure (calculated, ±0.03 eV per atom)

CsReO2
Space group P1 (No. 1), 16 atoms in the conventional cell
Cell: a = 5.488 Å, b = 5.807 Å, c = 10.765 Å, α = 85.37 °, β = 83.81 °, γ = 88.54 °
Cs ×1 at 0.7083 0.4422 0.2824; neighbours 6 O at 2.83–4.00 Å
Cs ×1 at 0.2106 0.8093 0.4776; neighbours 4 O at 2.93–2.98 Å
Cs ×1 at 0.6004 0.2307 0.6373; neighbours 6 O at 2.80–3.95 Å
Cs ×1 at 0.3985 0.6231 0.9915; neighbours 11 O at 2.68–4.06 Å
Re ×1 at 0.2276 0.0600 0.1472; neighbours 4 O at 1.87–2.12 Å, 1 Re at 2.45 Å
Re ×1 at 0.8038 0.9895 0.1124; neighbours 5 O at 1.95–2.08 Å, 1 Re at 2.45 Å
Re ×1 at 0.9867 0.6847 0.7971; neighbours 4 O at 1.93–2.05 Å, 1 Re at 2.68 Å
Re ×1 at 0.0333 0.2247 0.8340; neighbours 5 O at 1.92–2.07 Å, 1 Re at 2.68 Å
O ×1 at 0.0244 0.8235 0.2306; neighbours 2 Re at 1.90–2.02 Å, 4 Cs at 2.83–4.00 Å
O ×1 at 0.0255 0.2495 0.0255; neighbours 3 Re at 2.04–2.07 Å, 3 Cs at 2.99–4.06 Å
O ×1 at 0.1216 0.4481 0.6831; neighbours 2 Re at 1.99–2.02 Å, 4 Cs at 2.90–4.01 Å
O ×1 at 0.5106 0.1588 0.0456; neighbours 2 Re at 1.87–2.03 Å, 3 Cs at 2.78–3.43 Å
O ×1 at 0.7584 0.4368 0.8406; neighbours 2 Re at 1.92 Å, 2 Cs at 2.68–2.80 Å
O ×1 at 0.5282 0.9179 0.2382; neighbours 2 Re at 1.95–2.12 Å, 4 Cs at 2.93–3.42 Å
O ×1 at 0.8957 0.9206 0.9264; neighbours 3 Re at 2.05–2.08 Å, 3 Cs at 3.25–3.95 Å
O ×1 at 0.1665 0.9806 0.7303; neighbours 2 Re at 1.95–2.04 Å, 4 Cs at 2.87–3.68 Å
Volume 85.0 Å³ per formula unit, formation energy -4.23 eV per formula unit

* * *

Crystal structures (±0.03 eV/atom)

Cs2ReO4
Space group P2_1/c (No. 14), 28 atoms in the conventional cell
Cell: a = 6.447 Å, b = 11.579 Å, c = 8.450 Å, β = 92.87 °
Cs ×4 at 0.2556 0.7945 0.4937; neighbours 9 O at 2.98–3.67 Å
Cs ×4 at 0.2506 0.0800 0.1672; neighbours 10 O at 2.93–3.79 Å
Re ×4 at 0.2427 0.0811 0.7213; neighbours 4 O at 1.77–1.79 Å
O ×4 at 0.4527 0.1758 0.7745; neighbours 1 Re at 1.78 Å, 5 Cs at 2.98–3.79 Å
O ×4 at 0.9743 0.8548 0.1893; neighbours 1 Re at 1.78 Å, 5 Cs at 3.05–3.72 Å
O ×4 at 0.2545 0.0638 0.5134; neighbours 1 Re at 1.77 Å, 4 Cs at 2.93–3.67 Å
O ×4 at 0.2401 0.9369 0.7973; neighbours 1 Re at 1.79 Å, 5 Cs at 3.06–3.53 Å
Volume 157.5 Å³ per formula unit, formation energy -1.862 eV/atom

---

Cs3ReO5
Space group Cmcm (No. 63), 36 atoms in the conventional cell
Cell: a = 9.627 Å, b = 8.634 Å, c = 9.045 Å
Cs ×8 at 0.7697 0.5000 0.0000; neighbours 10 O at 3.01–3.75 Å
Cs ×4 at 0.5000 0.3045 0.7500; neighbours 7 O at 2.94–3.44 Å
Re ×4 at 0.0000 0.2556 0.7500; neighbours 5 O at 1.79–1.85 Å
O ×4 at 0.0000 0.4634 0.7500; neighbours 1 Re at 1.79 Å, 5 Cs at 2.94–3.18 Å
O ×8 at 0.5000 0.3415 0.4256; neighbours 1 Re at 1.80 Å, 6 Cs at 2.95–3.75 Å
O ×8 at 0.1918 0.2481 0.7500; neighbours 1 Re at 1.85 Å, 5 Cs at 3.01–3.20 Å
Volume 188.0 Å³ per formula unit, formation energy -1.940 eV/atom

---

CsRuO3
Space group Pm-3m (No. 221), 5 atoms in the conventional cell
Cell: a = 4.004 Å
Cs ×1 at 0.5000 0.5000 0.5000; neighbours 12 O at 2.83 Å
Ru ×1 at 0.0000 0.0000 0.0000; neighbours 6 O at 2.00 Å
O ×3 at 0.0000 0.0000 0.5000; neighbours 2 Ru at 2.00 Å, 4 Cs at 2.83 Å
Volume 64.2 Å³ per formula unit, formation energy -0.965 eV/atom
Same arrangement of atoms: EuOsO3, YbGeO3, RbErO3, SrPuO3

---

CsSO4
Space group C2/c (No. 15), 24 atoms in the conventional cell
Cell: a = 7.820 Å, b = 8.047 Å, c = 7.952 Å, β = 118.70 °
Cs ×4 at 0.5000 0.6144 0.2500; neighbours 12 O at 3.09–3.50 Å
S ×4 at 0.0000 0.5836 0.2500; neighbours 4 O at 1.44–1.50 Å
O ×8 at 0.0168 0.7123 0.1217; neighbours 1 S at 1.50 Å, 3 Cs at 3.21–3.50 Å
O ×8 at 0.6747 0.9847 0.3469; neighbours 1 S at 1.44 Å, 3 Cs at 3.09–3.21 Å
Volume 109.7 Å³ per formula unit, formation energy -1.580 eV/atom